## Relaxed crystal structures (computed, machine-learned potential, ±5 kJ/mol per atom)

### CeCuCd
Space group P-62m (No. 189), 9 atoms in the conventional cell
Cell: a = 7.550 Å, c = 4.077 Å
Ce ×3 at 0.4162 0.4162 0.0000; neighbours 5 Cu at 3.05–3.14 Å, 6 Cd at 3.29–3.41 Å, 6 Ce at 3.93–4.08 Å
Cd ×3 at 0.7575 0.7575 0.5000; neighbours 4 Cu at 2.74–2.92 Å, 2 Cd at 3.17 Å, 6 Ce at 3.29–3.41 Å
Cu ×2 at 0.6667 0.3333 0.5000; neighbours 3 Cd at 2.92 Å, 6 Ce at 3.05 Å
Cu ×1 at 0.0000 0.0000 0.0000; neighbours 6 Cd at 2.74 Å, 3 Ce at 3.14 Å
Volume 67.1 Å³ per formula unit, formation energy -81 kJ/mol
Same arrangement of atoms: ThNiIn, LaPdIn, TmRhIn, YRhIn

---

### Ce2Cu2Cd
Space group C2/m (No. 12), 20 atoms in the conventional cell
Cell: a = 8.684 Å, b = 7.375 Å, c = 7.509 Å, β = 106.85 °
Ce ×4 at 0.8091 0.0000 0.7585; neighbours 6 Cu at 3.02–3.04 Å, 4 Cd at 3.39–3.41 Å, 7 Ce at 3.69–4.43 Å
Ce ×4 at 0.3209 0.0000 0.7633; neighbours 6 Cu at 3.02–3.06 Å, 4 Cd at 3.41–3.43 Å, 7 Ce at 3.69–4.43 Å
Cd ×4 at 0.5000 0.2603 0.5000; neighbours 2 Cu at 2.90 Å, 8 Ce at 3.39–3.43 Å, 1 Cd at 3.54 Å
Cu ×8 at 0.3992 0.2579 0.0969; neighbours 2 Cu at 2.58 Å, 1 Cd at 2.90 Å, 6 Ce at 3.02–3.06 Å
Volume 115.1 Å³ per formula unit, formation energy -123 kJ/mol

---

### CeCdHg2
Space group Fm-3m (No. 225), 16 atoms in the conventional cell
Cell: a = 7.233 Å
Ce ×4 at 0.0000 0.0000 0.5000; neighbours 8 Hg at 3.13 Å, 6 Cd at 3.62 Å
Cd ×4 at 0.5000 0.0000 0.5000; neighbours 8 Hg at 3.13 Å, 6 Ce at 3.62 Å
Hg ×8 at 0.7500 0.2500 0.2500; neighbours 4 Ce at 3.13 Å, 4 Cd at 3.13 Å
Volume 94.6 Å³ per formula unit, formation energy -210 kJ/mol
Same arrangement of atoms: LaYbTl2, Be2MnCo, UAu2In, LiTbIn2

---

### Ce2CdHg
Space group Fm-3m (No. 225), 16 atoms in the conventional cell
Cell: a = 7.654 Å
Ce ×8 at 0.2500 0.2500 0.7500; neighbours 4 Cd at 3.31 Å, 4 Hg at 3.31 Å, 6 Ce at 3.83 Å
Cd ×4 at 0.0000 0.0000 0.5000; neighbours 8 Ce at 3.31 Å
Hg ×4 at 0.0000 0.0000 0.0000; neighbours 8 Ce at 3.31 Å
Volume 112.1 Å³ per formula unit, formation energy -168 kJ/mol
Same arrangement of atoms: Yb2ZnGa, Lu2RuZn, NaEu2Sn, LiEr2Ga

---

### CeCdIn
Space group P-3m1 (No. 164), 6 atoms in the conventional cell
Cell: a = 4.897 Å, c = 7.663 Å
Ce ×2 at 0.0000 0.0000 0.2595; neighbours 6 In at 3.26–3.68 Å, 6 Cd at 3.27–3.49 Å, 8 Ce at 3.69–4.90 Å
Cd ×2 at 0.6667 0.3333 0.4743; neighbours 3 Cd at 2.85 Å, 1 In at 3.27 Å, 6 Ce at 3.27–3.49 Å
In ×2 at 0.3333 0.6667 0.9518; neighbours 3 In at 2.92 Å, 6 Ce at 3.26–3.68 Å, 1 Cd at 3.27 Å
Volume 79.6 Å³ per formula unit, formation energy -154 kJ/mol
Same arrangement of atoms: SmAgSn, LuCuGe, CeAgPb, ZrCuGa

---

### Mg14CeCd
Space group P-6m2 (No. 187), 16 atoms in the conventional cell
Cell: a = 6.511 Å, c = 10.307 Å
Ce ×1 at 0.0000 0.0000 0.0000; neighbours 12 Mg at 3.25 Å
Mg ×3 at 0.0171 0.5085 0.0000; neighbours 10 Mg at 3.09–3.42 Å, 2 Ce at 3.26 Å
Mg ×3 at 0.9933 0.4967 0.5000; neighbours 10 Mg at 3.13–3.32 Å, 2 Cd at 3.26 Å
Mg ×6 at 0.1661 0.8339 0.2583; neighbours 1 Cd at 3.12 Å, 10 Mg at 3.13–3.27 Å, 1 Ce at 3.25 Å
Mg ×2 at 0.6667 0.3333 0.2374; neighbours 12 Mg at 3.14–3.27 Å
Cd ×1 at 0.0000 0.0000 0.5000; neighbours 12 Mg at 3.12–3.26 Å
Volume 378.4 Å³ per formula unit, formation energy -3 kJ/mol
Same arrangement of atoms: LiMg14Bi, Mg14HfSi, CaMg14Hf, Mg14WSi

---

### Mg14CeCd
Space group Amm2 (No. 38), 32 atoms in the conventional cell
Cell: a = 10.274 Å, b = 6.446 Å, c = 11.442 Å
Ce ×2 at 0.0000 0.0000 0.1766; neighbours 10 Mg at 3.21–3.30 Å, 2 Cd at 3.23 Å
Mg ×2 at 0.5000 0.0000 0.1672; neighbours 12 Mg at 3.14–3.29 Å
Mg ×2 at 0.5000 0.5000 0.1670; neighbours 12 Mg at 3.16–3.31 Å
Mg ×4 at 0.0000 0.7595 0.4279; neighbours 2 Cd at 3.02–3.54 Å, 8 Mg at 3.10–3.35 Å, 2 Ce at 3.27–3.30 Å
Mg ×4 at 0.5000 0.7445 0.4158; neighbours 12 Mg at 3.12–3.32 Å
Mg ×8 at 0.7459 0.2493 0.0811; neighbours 10 Mg at 3.15–3.33 Å, 1 Cd at 3.18 Å, 1 Ce at 3.25 Å
Mg ×4 at 0.7418 0.0000 0.3349; neighbours 11 Mg at 3.12–3.32 Å, 1 Ce at 3.21 Å
Mg ×4 at 0.7667 0.5000 0.3270; neighbours 1 Cd at 3.10 Å, 11 Mg at 3.14–3.33 Å
Cd ×2 at 0.0000 0.5000 0.1548; neighbours 10 Mg at 3.02–3.54 Å, 2 Ce at 3.23 Å
Volume 378.9 Å³ per formula unit, formation energy -14 kJ/mol

---

### MgCeCd2
Space group Fm-3m (No. 225), 16 atoms in the conventional cell
Cell: a = 7.299 Å
Ce ×4 at 0.5000 0.5000 0.5000; neighbours 8 Cd at 3.16 Å, 6 Mg at 3.65 Å
Mg ×4 at 0.5000 0.0000 0.5000; neighbours 8 Cd at 3.16 Å, 6 Ce at 3.65 Å
Cd ×8 at 0.7500 0.7500 0.7500; neighbours 4 Ce at 3.16 Å, 4 Mg at 3.16 Å
Volume 97.2 Å³ per formula unit, formation energy -128 kJ/mol
Same arrangement of atoms: CaSmCd2, SmAu2Pb, HoLuAl2, CaScHg2

---

## Relaxed crystal structure (±0.05 eV/atom)

### CeNi2Cd20
Space group Fd-3m (No. 227), 184 atoms in the conventional cell, origin choice 2
Cell: a = 15.472 Å
Ce ×8 at 0.8750 0.3750 0.3750; neighbours 16 Cd at 3.35–3.41 Å
Cd ×96 at 0.6751 0.3096 0.3096; neighbours 10 Cd at 2.86–3.30 Å, 1 Ni at 3.01 Å, 1 Ce at 3.41 Å
Cd ×48 at 0.8750 0.8750 0.2386; neighbours 2 Ni at 2.74 Å, 10 Cd at 2.91–3.05 Å
Cd ×16 at 0.0000 0.2500 0.2500; neighbours 12 Cd at 3.30 Å, 2 Ce at 3.35 Å
Ni ×16 at 0.0000 0.2500 0.7500; neighbours 12 Cd at 2.74–3.01 Å
Volume 463.0 Å³ per formula unit, formation energy -0.124 eV/atom